## Relaxed crystal structures (calculated, ±1.2 kcal/mol per atom)

### Li2FeO2F
Space group Pnma (No. 62), 24 atoms in the conventional cell
Cell: a = 5.778 Å, b = 4.008 Å, c = 8.716 Å
Li ×4 at 0.1354 0.2500 0.2466
Li ×4 at 0.1186 0.2500 0.9205
Fe ×4 at 0.6078 0.2500 0.8952
O ×4 at 0.3891 0.2500 0.0778
O ×4 at 0.3663 0.2500 0.7449
F ×4 at 0.3737 0.2500 0.4251
Volume 50.5 Å³ per formula unit, formation energy −324 kcal/mol

---

### Li3Co4SnO8
Space group P2/c (No. 13), 32 atoms in the conventional cell
Cell: a = 5.996 Å, b = 5.993 Å, c = 10.187 Å, β = 125.90 °
Li ×2 at 0.5000 0.2435 0.2500
Li ×2 at 0.0000 0.5000 0.0000
Li ×2 at 0.0000 0.0000 0.5000
Co ×2 at 0.0000 0.7478 0.7500
Co ×2 at 0.5000 0.5000 0.0000
Co ×2 at 0.5000 0.0000 0.5000
Co ×2 at 0.5000 0.2491 0.7500
Sn ×2 at 0.0000 0.7533 0.2500
O ×4 at 0.7359 0.2285 0.5032
O ×4 at 0.7251 0.2350 0.0002
O ×4 at 0.2590 0.0042 0.7650
O ×4 at 0.2337 0.5113 0.2431
Volume 148.3 Å³ per formula unit, formation energy −624 kcal/mol

---

### ZnFe4S8
Space group R-3m (No. 166), 39 atoms in the conventional cell
Cell: a = 6.779 Å, c = 16.853 Å
Zn ×3 at 0.3333 0.6667 0.6667
Fe ×3 at 0.0000 0.0000 0.5000
Fe ×9 at 0.6667 0.8333 0.3333
S ×18 at 0.8412 0.1588 0.4108
S ×6 at 0.6667 0.3333 0.5921
Volume 223.6 Å³ per formula unit, formation energy −107 kcal/mol
Same arrangement of atoms: CaNi4S8, MgMn4S8, CaMn4S8, ZnCo4S8

---

### GdRu2P2
Space group I4/mmm (No. 139), 10 atoms in the conventional cell
Cell: a = 4.028 Å, c = 9.559 Å
Gd ×2 at 0.5000 0.5000 0.5000
P ×4 at 0.0000 0.0000 0.3744
Ru ×4 at 0.5000 0.0000 0.2500
Volume 77.5 Å³ per formula unit, formation energy −122 kcal/mol
Same arrangement of atoms: EuCu2Si2, SrPd2As2, EuFe2Si2, URh2Ge2

---

### EuHgPb
Space group P6_3mc (No. 186), 6 atoms in the conventional cell
Cell: a = 4.947 Å, c = 7.931 Å
Eu ×2 at 0.0000 0.0000 0.2508
Hg ×2 at 0.3333 0.6667 0.0549
Pb ×2 at 0.3333 0.6667 0.4643
Volume 84.0 Å³ per formula unit, formation energy −44 kcal/mol
Same arrangement of atoms: YbZnSn, SmZnIn, PrPdSb, NdAgPb

---

### Ba2CuMo2F14
Space group C2/c (No. 15), 76 atoms in the conventional cell
Cell: a = 14.191 Å, b = 5.217 Å, c = 15.323 Å, β = 93.70 °
Ba ×8 at 0.1820 0.9355 0.1235
Cu ×4 at 0.0000 0.5000 0.5000
Mo ×8 at 0.1205 0.9735 0.3740
F ×8 at 0.4948 0.4321 0.8411
F ×8 at 0.1409 0.7220 0.9480
F ×8 at 0.2499 0.4103 0.0788
F ×8 at 0.0621 0.5756 0.1047
F ×8 at 0.1809 0.1574 0.2782
F ×8 at 0.1361 0.6757 0.3064
F ×8 at 0.4224 0.6877 0.5146
Volume 283.0 Å³ per formula unit, formation energy −1289 kcal/mol

---

### NdAuAl4Ge2
Space group R-3m (No. 166), 24 atoms in the conventional cell
Cell: a = 4.212 Å, c = 31.224 Å
Nd ×3 at 0.3333 0.6667 0.1667
Al ×6 at 0.0000 0.0000 0.0826
Al ×6 at 0.0000 0.0000 0.3083
Ge ×6 at 0.0000 0.0000 0.2241
Au ×3 at 0.0000 0.0000 0.0000
Volume 159.9 Å³ per formula unit, formation energy −94 kcal/mol
Same arrangement of atoms: CeAuAl4Ge2

---

### NaMgCoO2
Space group I-4m2 (No. 119), 10 atoms in the conventional cell
Cell: a = 4.089 Å, c = 9.484 Å
Na ×2 at 0.0000 0.0000 0.5000
Mg ×2 at 0.5000 0.5000 0.5000
Co ×2 at 0.0000 0.5000 0.7500
O ×4 at 0.5000 0.0000 0.4381
Volume 79.3 Å³ per formula unit, formation energy −185 kcal/mol


## Relaxed crystal structures (±0.05 eV/atom)

Ni2AlGa
Space group Fm-3m (No. 225), 16 atoms in the conventional cell
Cell: a = 5.758 Å
Al ×4 at 0.0000 0.5000 0.5000; neighbours 8 Ni at 2.49 Å, 6 Ga at 2.88 Å
Ga ×4 at 0.5000 0.0000 0.0000; neighbours 8 Ni at 2.49 Å, 6 Al at 2.88 Å
Ni ×8 at 0.2500 0.7500 0.2500; neighbours 4 Ga at 2.49 Å, 4 Al at 2.49 Å, 6 Ni at 2.88 Å
Volume 47.7 Å³ per formula unit, formation energy -0.555 eV/atom

BaCaMg30O32
Space group P4/mmm (No. 123), 64 atoms in the conventional cell
Cell: a = 8.552 Å, c = 8.544 Å
Ba ×1 at 0.5000 0.5000 0.0000; neighbours 6 O at 2.37 Å
Ca ×1 at 0.0000 0.0000 0.0000; neighbours 6 O at 2.21–2.24 Å
Mg ×2 at 0.5000 0.0000 0.0000; neighbours 6 O at 1.91–2.20 Å
Mg ×1 at 0.0000 0.0000 0.5000; neighbours 6 O at 2.03–2.14 Å
Mg ×2 at 0.5000 0.0000 0.5000; neighbours 6 O at 2.07–2.13 Å
Mg ×1 at 0.5000 0.5000 0.5000; neighbours 6 O at 1.89–2.18 Å
Mg ×4 at 0.7541 0.7541 0.0000; neighbours 6 O at 2.11–2.18 Å
Mg ×4 at 0.7504 0.7504 0.5000; neighbours 6 O at 2.13 Å
Mg ×8 at 0.7474 0.0000 0.7462; neighbours 6 O at 2.10–2.17 Å
Mg ×8 at 0.7571 0.5000 0.7424; neighbours 6 O at 2.07–2.21 Å
O ×2 at 0.0000 0.0000 0.7372; neighbours 5 Mg at 2.03–2.16 Å, 1 Ca at 2.24 Å
O ×4 at 0.5000 0.0000 0.7423; neighbours 6 Mg at 2.07–2.20 Å
O ×2 at 0.5000 0.5000 0.7218; neighbours 5 Mg at 1.89–2.21 Å, 1 Ba at 2.38 Å
O ×8 at 0.7496 0.7496 0.7501; neighbours 6 Mg at 2.14 Å
O ×4 at 0.7417 0.0000 0.0000; neighbours 5 Mg at 2.07–2.17 Å, 1 Ca at 2.21 Å
O ×4 at 0.7769 0.5000 0.0000; neighbours 5 Mg at 1.91–2.21 Å, 1 Ba at 2.37 Å
O ×4 at 0.7494 0.0000 0.5000; neighbours 6 Mg at 2.10–2.14 Å
O ×4 at 0.7550 0.5000 0.5000; neighbours 6 Mg at 2.07–2.18 Å
Volume 624.8 Å³ per formula unit, formation energy -3.024 eV/atom

TlH2PO4
Space group P2_1/c (No. 14), 64 atoms in the conventional cell
Cell: a = 9.014 Å, b = 6.532 Å, c = 14.846 Å, β = 106.75 °
Tl ×4 at 0.5584 0.7775 0.6157; neighbours 6 O at 2.76–3.03 Å
Tl ×4 at 0.0610 0.7129 0.6381; neighbours 5 O at 2.68–3.13 Å
P ×4 at 0.6720 0.7611 0.8723; neighbours 4 O at 1.51–1.58 Å
P ×4 at 0.1796 0.7426 0.8754; neighbours 4 O at 1.51–1.58 Å
H ×4 at 0.2224 0.5187 0.9919; neighbours 1 O at 1.00 Å
H ×4 at 0.2696 0.9636 0.9918; neighbours 1 O at 1.01 Å
H ×4 at 0.8696 0.7326 0.8151; neighbours 1 O at 1.00 Å
H ×4 at 0.4199 0.7455 0.8078; neighbours 1 O at 1.00 Å
O ×4 at 0.7516 0.9542 0.9169; neighbours 1 P at 1.51 Å, 1 Tl at 2.68 Å
O ×4 at 0.5124 0.8179 0.7988; neighbours 1 H at 1.00 Å, 1 P at 1.58 Å, 1 Tl at 2.88 Å
O ×4 at 0.6431 0.6031 0.9393; neighbours 1 P at 1.51 Å, 2 Tl at 2.76–3.03 Å
O ×4 at 0.7674 0.6651 0.8089; neighbours 1 H at 1.00 Å, 1 P at 1.58 Å, 1 Tl at 3.03 Å
O ×4 at 0.2954 0.9065 0.9348; neighbours 1 H at 1.01 Å, 1 P at 1.58 Å, 1 Tl at 2.96 Å
O ×4 at 0.0301 0.8401 0.8189; neighbours 1 P at 1.51 Å, 2 Tl at 2.70–2.90 Å
O ×4 at 0.1353 0.5977 0.9482; neighbours 1 H at 1.00 Å, 1 P at 1.57 Å, 1 Tl at 3.13 Å
O ×4 at 0.2667 0.6316 0.8172; neighbours 1 P at 1.51 Å, 2 Tl at 2.81 Å
Volume 104.6 Å³ per formula unit, formation energy -1.719 eV/atom

Na10Ca4Mg4SiS11O48
Space group P1 (No. 1), 234 atoms in the conventional cell
Cell: a = 8.786 Å, b = 15.541 Å, c = 21.686 Å, α = 90.21 °, β = 90.04 °, γ = 90.35 °
Na: neighbours 6 to 9 O at 2.22–3.04 Å
Ca: neighbours 6 to 8 O at 2.15–3.14 Å
Mg: neighbours 6 O at 1.97–2.26 Å
Si: neighbours 4 O at 1.62 Å
S: neighbours 4 O at 1.44–1.51 Å
O: neighbours 0 to 1 S at 1.44–1.51 Å, 0 to 2 Ca at 2.15–3.14 Å, 0 to 3 Na at 2.22–3.04 Å, 0 to 1 Mg at 1.97–2.26 Å, 0 to 1 Si at 1.62 Å
Volume 987.0 Å³ per formula unit, formation energy -2.295 eV/atom

VMo4Si3
Space group I4/mcm (No. 140), 32 atoms in the conventional cell
Cell: a = 9.589 Å, c = 4.819 Å
V ×4 at 0.0000 0.5000 0.2500; neighbours 2 V at 2.41 Å, 4 Si at 2.52 Å, 8 Mo at 2.99 Å
Si ×4 at 0.5000 0.5000 0.2500; neighbours 2 Si at 2.41 Å, 8 Mo at 2.58 Å
Si ×8 at 0.1631 0.6631 0.0000; neighbours 2 V at 2.52 Å, 8 Mo at 2.54–2.76 Å
Mo ×16 at 0.7252 0.5776 0.0000; neighbours 6 Si at 2.54–2.76 Å, 7 Mo at 2.67–3.23 Å, 2 V at 2.99 Å
Volume 110.8 Å³ per formula unit, formation energy -0.452 eV/atom

Co3SiGe2
Space group P1 (No. 1), 24 atoms in the conventional cell
Cell: a = 4.544 Å, b = 4.547 Å, c = 13.628 Å, α = 90.39 °, β = 90.19 °, γ = 90.21 °
Co ×1 at 0.6406 0.1342 0.2125; neighbours 3 Si at 2.31–2.57 Å, 4 Ge at 2.35–2.52 Å, 6 Co at 2.71–2.82 Å
Co ×1 at 0.6355 0.1341 0.5433; neighbours 1 Si at 2.31 Å, 6 Ge at 2.36–2.58 Å, 6 Co at 2.75–2.85 Å
Co ×1 at 0.6344 0.1358 0.8795; neighbours 1 Si at 2.32 Å, 6 Ge at 2.36–2.57 Å, 6 Co at 2.76–2.86 Å
Co ×1 at 0.1394 0.3668 0.1222; neighbours 3 Si at 2.32–2.58 Å, 4 Ge at 2.35–2.55 Å, 6 Co at 2.73–2.80 Å
Co ×1 at 0.1463 0.3618 0.4519; neighbours 2 Si at 2.34–2.54 Å, 5 Ge at 2.36–2.53 Å, 6 Co at 2.75–2.83 Å
Co ×1 at 0.1443 0.3631 0.7873; neighbours 2 Si at 2.35–2.54 Å, 5 Ge at 2.36–2.55 Å, 6 Co at 2.76–2.83 Å
Co ×1 at 0.3635 0.6452 0.2844; neighbours 4 Si at 2.36–2.54 Å, 3 Ge at 2.37–2.51 Å, 6 Co at 2.73–2.82 Å
Co ×1 at 0.3603 0.6442 0.6205; neighbours 2 Si at 2.35–2.56 Å, 5 Ge at 2.36–2.54 Å, 6 Co at 2.77–2.84 Å
Co ×1 at 0.3582 0.6452 0.9557; neighbours 2 Si at 2.35–2.56 Å, 5 Ge at 2.36–2.53 Å, 6 Co at 2.77–2.83 Å
Co ×1 at 0.8619 0.8595 0.0518; neighbours 3 Si at 2.35–2.53 Å, 4 Ge at 2.38–2.52 Å, 6 Co at 2.71–2.86 Å
Co ×1 at 0.8628 0.8545 0.3780; neighbours 3 Si at 2.34–2.54 Å, 4 Ge at 2.35–2.53 Å, 6 Co at 2.76–2.82 Å
Co ×1 at 0.8623 0.8606 0.7149; neighbours 2 Si at 2.34–2.54 Å, 5 Ge at 2.36–2.54 Å, 6 Co at 2.77–2.85 Å
Si ×1 at 0.3408 0.8374 0.1160; neighbours 7 Co at 2.31–2.58 Å
Si ×1 at 0.3408 0.8391 0.4449; neighbours 7 Co at 2.31–2.56 Å
Si ×1 at 0.3395 0.8409 0.7803; neighbours 7 Co at 2.32–2.56 Å
Si ×1 at 0.8415 0.6630 0.2183; neighbours 7 Co at 2.32–2.57 Å
Ge ×1 at 0.8411 0.6591 0.5512; neighbours 7 Co at 2.36–2.56 Å, 4 Ge at 2.80–2.86 Å
Ge ×1 at 0.8398 0.6608 0.8868; neighbours 7 Co at 2.36–2.56 Å, 4 Ge at 2.80–2.85 Å
Ge ×1 at 0.6550 0.3437 0.0554; neighbours 7 Co at 2.35–2.57 Å, 3 Ge at 2.81–2.85 Å
Ge ×1 at 0.6588 0.3407 0.3844; neighbours 7 Co at 2.37–2.52 Å, 3 Ge at 2.81 Å
Ge ×1 at 0.6562 0.3414 0.7203; neighbours 7 Co at 2.36–2.58 Å, 4 Ge at 2.81–2.86 Å
Ge ×1 at 0.1586 0.1566 0.2793; neighbours 7 Co at 2.35–2.53 Å, 2 Ge at 2.81 Å
Ge ×1 at 0.1602 0.1559 0.6129; neighbours 7 Co at 2.36–2.56 Å, 4 Ge at 2.80–2.85 Å
Ge ×1 at 0.1581 0.1564 0.9484; neighbours 7 Co at 2.36–2.56 Å, 4 Ge at 2.80–2.85 Å
Volume 70.4 Å³ per formula unit, formation energy -0.309 eV/atom